Crystal structures of OsSi3 (calculated, machine-learned potential, ±0.6 kcal/mol)

A) Cm, 60.6 Å³ per formula unit, energy above the lowest 0.0 kcal/mol; a = 8.015 Å, b = 3.854 Å, c = 4.950 Å, β = 127.6 °
   Si (0.681, 0.000, 0.098): 2 Si at 2.27–2.53 Å, 3 Os at 2.37–2.57 Å
   Si (0.323, 0.000, 0.756): 2 Si at 2.27–2.50 Å, 3 Os at 2.38–2.57 Å
   Si (0.988, 0.500, 0.460): 2 Os at 2.42 Å, 2 Si at 2.50–2.53 Å
   Os (0.007, 0.000, 0.186): 8 Si at 2.37–2.57 Å
B) R3m, 57.3 Å³ per formula unit, energy above the lowest 8.7 kcal/mol; a = 4.137 Å, c = 11.598 Å
   Si (0.000, 0.000, 0.311): 4 Si at 2.42–2.60 Å, 3 Os at 2.43 Å
   Si (0.667, 0.333, 0.067): 4 Os at 2.36–2.82 Å, 4 Si at 2.49–2.60 Å
   Si (0.333, 0.667, 0.186): 2 Si at 2.42–2.49 Å, 3 Os at 2.58 Å
   Os (0.667, 0.333, 0.271): 10 Si at 2.36–2.82 Å

---

Crystal structures of OsTe7O5F32 (±30 kJ/mol)

1) P1, 775.0 Å³ per formula unit, energy above the lowest 583.1 kJ/mol
   Te: 2 to 6 F at 1.81–2.03 Å, 0 to 1 O at 1.86–1.88 Å
   Os: 5 O at 1.64–1.95 Å, 1 F at 2.27–2.30 Å
   O: 0 to 1 Te at 1.86–1.88 Å, 1 Os at 1.64–1.95 Å
   F: 0 to 1 Te at 1.81–2.03 Å, 0 to 1 Os at 2.27–2.30 Å

2) P-1, 699.1 Å³ per formula unit, energy above the lowest 0.0 kJ/mol
   Te: 4 to 5 F at 1.82–2.21 Å, 0 to 1 O at 1.85 Å
   Os: 5 O at 1.65–1.94 Å, 1 F at 2.07 Å
   O: 1 Os at 1.65–1.94 Å, 0 to 1 Te at 1.85 Å
   F: 0 to 1 Os at 2.07 Å, 1 Te at 1.82–2.21 Å